## Crystal structures (calculated, from a machine-learned potential, ±3 kJ/mol per atom)

### NiCr4FeS8
Space group F-43m (No. 216), 56 atoms in the conventional cell
Cell: a = 9.895 Å
Cr ×16 at 0.8742 0.1258 0.1258; neighbours 6 S at 2.39 Å
Fe ×4 at 0.2500 0.7500 0.7500; neighbours 4 S at 2.30 Å
Ni ×4 at 0.5000 0.5000 0.5000; neighbours 4 S at 2.27 Å
S ×16 at 0.1157 0.8843 0.8843; neighbours 1 Fe at 2.30 Å, 3 Cr at 2.39 Å
S ×16 at 0.6325 0.3675 0.3675; neighbours 1 Ni at 2.27 Å, 3 Cr at 2.39 Å
Volume 242.2 Å³ per formula unit, formation energy -1087 kJ/mol

### NiCr8Fe3S16
Space group R3m (No. 160), 84 atoms in the conventional cell
Cell: a = 7.026 Å, c = 34.362 Å
Cr ×3 at 0.3333 0.6667 0.4160; neighbours 6 S at 2.39 Å
Cr ×3 at 0.6667 0.3333 0.5835; neighbours 6 S at 2.39 Å
Cr ×9 at 0.1672 0.8328 0.3341; neighbours 6 S at 2.39 Å
Cr ×9 at 0.5007 0.4993 0.4994; neighbours 6 S at 2.39–2.41 Å
Fe ×3 at 0.0000 0.0000 0.5626; neighbours 4 S at 2.32 Å
Fe ×3 at 0.0000 0.0000 0.4377; neighbours 4 S at 2.31 Å
Fe ×3 at 0.3333 0.6667 0.6041; neighbours 4 S at 2.32 Å
Ni ×3 at 0.6667 0.3333 0.3954; neighbours 4 S at 2.27 Å
S ×3 at 0.6667 0.3333 0.4616; neighbours 1 Ni at 2.27 Å, 3 Cr at 2.40 Å
S ×3 at 0.0000 0.0000 0.6301; neighbours 1 Fe at 2.32 Å, 3 Cr at 2.39 Å
S ×9 at 0.4899 0.5101 0.3740; neighbours 1 Ni at 2.27 Å, 3 Cr at 2.39 Å
S ×9 at 0.8206 0.1794 0.5399; neighbours 1 Fe at 2.32 Å, 3 Cr at 2.40 Å
S ×3 at 0.0000 0.0000 0.3706; neighbours 1 Fe at 2.31 Å, 3 Cr at 2.39 Å
S ×3 at 0.3333 0.6667 0.5367; neighbours 1 Fe at 2.32 Å, 3 Cr at 2.41 Å
S ×9 at 0.1793 0.8207 0.4596; neighbours 1 Fe at 2.31 Å, 3 Cr at 2.39 Å
S ×9 at 0.5126 0.4874 0.6269; neighbours 1 Fe at 2.32 Å, 3 Cr at 2.39 Å
Volume 489.6 Å³ per formula unit, formation energy -2213 kJ/mol

### Cr7FeO12
Space group P1 (No. 1), 80 atoms in the conventional cell
Cell: a = 8.885 Å, b = 9.696 Å, c = 9.895 Å, α = 90.89 °, β = 91.94 °, γ = 94.82 °
Cr: neighbours 4 to 6 O at 1.75–2.48 Å, 0 to 1 Fe at 2.63 Å, 0 to 1 Cr at 2.59 Å
Fe: neighbours 5 to 6 O at 1.81–2.48 Å, 0 to 1 Cr at 2.63 Å
O: neighbours 2 to 4 Cr at 1.75–2.48 Å, 0 to 2 Fe at 1.81–2.48 Å
Volume 212.2 Å³ per formula unit, formation energy -3686 kJ/mol